Lowest-energy products of mixtures of solids, 0 K (computed, from a machine-learned potential)

PtS2 + ThS2: no products of lower energy found
3 PuS2 + 4 Tb → Pu + 2 PuS + 4 TbS   -249 ± 30 kcal/mol
ZnS + PdS2: no products of lower energy found
BBr3 + Au: no products of lower energy found
6 CoF3 + W → 6 CoF2 + WF6   -265 ± 11 kcal/mol
CuF2 + BF3: no products of lower energy found
MoO3 + 2 Lu → Mo + Lu2O3   -278 ± 3 kcal/mol
UO3 + 2 Er → U + Er2O3   -157 ± 3 kcal/mol

PtS + 2 Li → Pt + Li2S   -368 ± 13 kJ/mol
TcF4 + 2 Cd → Tc + 2 CdF2   -430 ± 13 kJ/mol
PdTe + 5 Cu → PdCu3 + Cu2Te   -15 ± 30 kJ/mol
Li2Te + Be: no products of lower energy found
CeTe2 + 2 Eu → Ce + 2 EuTe   -324 ± 18 kJ/mol
EuF2 + Hf: no products of lower energy found
NbCl5 + CrCl3: no products of lower energy found
TcCl4 + Zr → Tc + ZrCl4   -599 ± 11 kJ/mol

11 PtS2 + 22 Ni ⟶ NiPt3 + 7 Ni3S2 + 8 PtS   -1053 ± 130 kJ/mol
PbS2 + Ru ⟶ Pb + RuS2   -114 ± 13 kJ/mol
2 PaCl5 + Cr ⟶ CrCl2 + 2 PaCl4   -169 ± 20 kJ/mol
CeN + ErN: no products of lower energy found

2 PtS + U -> 2 Pt + US2   -89 ± 10 kcal/mol
ErF3 + DyF3: no products of lower energy found

Crystal structures (±1.2 kcal/mol per atom)

Pt3Sb
Space group P-1 (No. 2), 8 atoms in the conventional cell
Cell: a = 4.970 Å, b = 5.542 Å, c = 5.604 Å, α = 62.90 °, β = 84.92 °, γ = 74.65 °
Sb ×2 at 0.2523 0.6818 0.6510; neighbours 11 Pt at 2.58–3.23 Å
Pt ×2 at 0.7456 0.2810 0.8259; neighbours 3 Sb at 2.58–3.03 Å, 9 Pt at 2.74–3.33 Å
Pt ×2 at 0.7764 0.7522 0.8940; neighbours 4 Sb at 2.61–3.23 Å, 8 Pt at 2.74–2.91 Å
Pt ×2 at 0.7142 0.8509 0.3550; neighbours 4 Sb at 2.62–2.97 Å, 8 Pt at 2.77–3.14 Å
Volume 66.2 Å³ per formula unit, formation energy −13 kcal/mol

Pt7Sb
Space group Fm-3m (No. 225), 32 atoms in the conventional cell
Cell: a = 7.922 Å
Sb ×4 at 0.0000 0.0000 0.5000; neighbours 12 Pt at 2.80 Å
Pt ×4 at 0.0000 0.0000 0.0000; neighbours 12 Pt at 2.80 Å
Pt ×24 at 0.7500 0.7500 0.0000; neighbours 10 Pt at 2.80 Å, 2 Sb at 2.80 Å
Volume 124.3 Å³ per formula unit, formation energy −18 kcal/mol
Same arrangement of atoms: Mg7Nb, LiPd7, Mg7Sc

Crystal structures (±5 kJ/mol per atom)

Li2PtSb
Space group F-43m (No. 216), 16 atoms in the conventional cell
Cell: a = 6.251 Å
Li ×4 at 0.7500 0.2500 0.2500; neighbours 4 Pt at 2.71 Å, 4 Li at 2.71 Å, 6 Sb at 3.13 Å
Li ×4 at 0.0000 0.5000 0.5000; neighbours 4 Li at 2.71 Å, 4 Sb at 2.71 Å, 6 Pt at 3.13 Å
Sb ×4 at 0.7500 0.7500 0.2500; neighbours 4 Pt at 2.71 Å, 10 Li at 2.71–3.13 Å
Pt ×4 at 0.0000 0.5000 0.0000; neighbours 4 Sb at 2.71 Å, 10 Li at 2.71–3.13 Å
Volume 61.1 Å³ per formula unit, formation energy -261 kJ/mol

Ba2GdSbO6
Space group P1 (No. 1), 10 atoms in the conventional cell
Cell: a = 5.871 Å, b = 5.891 Å, c = 7.026 Å, α = 67.49 °, β = 71.35 °, γ = 61.02 °
Ba ×1 at 0.7232 0.6970 0.8440; neighbours 7 O at 2.60–3.36 Å
Ba ×1 at 0.3531 0.2630 0.1213; neighbours 8 O at 2.49–3.36 Å
Gd ×1 at 0.5697 0.5329 0.4471; neighbours 6 O at 2.12–2.57 Å
Sb ×1 at 0.9592 0.8690 0.2978; neighbours 5 O at 1.90–2.00 Å
O ×1 at 0.6017 0.9007 0.4627; neighbours 1 Sb at 2.00 Å, 1 Gd at 2.31 Å, 2 Ba at 2.66–2.78 Å
O ×1 at 0.9041 0.6877 0.1554; neighbours 1 Sb at 1.90 Å, 1 Gd at 2.57 Å, 3 Ba at 2.63–3.36 Å
O ×1 at 0.3200 0.8119 0.1486; neighbours 1 Sb at 1.96 Å, 1 Gd at 2.50 Å, 3 Ba at 2.64–3.22 Å
O ×1 at 0.6173 0.3377 0.7648; neighbours 1 Gd at 2.12 Å, 3 Ba at 2.49–3.36 Å
O ×1 at 0.1230 0.6477 0.5411; neighbours 1 Sb at 1.92 Å, 1 Gd at 2.30 Å, 1 Ba at 2.60 Å
O ×1 at 0.8289 0.2525 0.2173; neighbours 1 Sb at 1.91 Å, 1 Gd at 2.38 Å, 3 Ba at 2.89–3.04 Å
Volume 193.6 Å³ per formula unit, formation energy -2632 kJ/mol

Li3CrO4
Space group Cmm2 (No. 35), 16 atoms in the conventional cell
Cell: a = 5.761 Å, b = 7.832 Å, c = 2.895 Å
Li ×2 at 0.0000 0.0000 0.5146; neighbours 6 O at 2.09–2.19 Å
Li ×4 at 0.7500 0.2500 0.0041; neighbours 6 O at 1.96–2.07 Å
Cr ×2 at 0.5000 0.0000 0.4458; neighbours 6 O at 1.74–2.09 Å
O ×4 at 0.2680 0.0000 0.0030; neighbours 2 Cr at 1.85–2.09 Å, 4 Li at 1.96–2.14 Å
O ×4 at 0.0000 0.2790 0.5126; neighbours 1 Cr at 1.74 Å, 5 Li at 2.04–2.19 Å
Volume 65.3 Å³ per formula unit, formation energy -1621 kJ/mol

LiNiP2O7
Space group P2_1/c (No. 14), 44 atoms in the conventional cell
Cell: a = 6.802 Å, b = 8.010 Å, c = 9.405 Å, β = 113.12 °
Li ×4 at 0.1796 0.6307 0.7497; neighbours 4 O at 1.90–2.04 Å
Ni ×4 at 0.2184 0.9987 0.7524; neighbours 6 O at 1.86–2.07 Å
P ×4 at 0.8058 0.6874 0.0420; neighbours 4 O at 1.50–1.60 Å
P ×4 at 0.3937 0.7925 0.0533; neighbours 4 O at 1.49–1.59 Å
O ×4 at 0.2855 0.8037 0.6379; neighbours 1 P at 1.49 Å, 1 Li at 2.04 Å, 1 Ni at 2.05 Å
O ×4 at 0.8884 0.8545 0.1119; neighbours 1 P at 1.50 Å, 1 Li at 1.90 Å, 1 Ni at 2.07 Å
O ×4 at 0.9164 0.9614 0.6433; neighbours 1 P at 1.53 Å, 1 Ni at 1.93 Å, 1 Li at 1.95 Å
O ×4 at 0.7963 0.8233 0.3782; neighbours 1 P at 1.52 Å, 1 Ni at 1.86 Å
O ×4 at 0.2291 0.8268 0.8895; neighbours 1 P at 1.53 Å, 1 Ni at 1.87 Å, 1 Li at 1.99 Å
O ×4 at 0.4333 0.3284 0.9667; neighbours 2 P at 1.59 Å
O ×4 at 0.5073 0.0469 0.8620; neighbours 1 P at 1.52 Å, 1 Ni at 1.87 Å
Volume 117.8 Å³ per formula unit, formation energy -2289 kJ/mol

MnPtSb polymorphs (±1.9 kJ/mol)

1) F-43m, 59.0 Å³ per formula unit, energy above the lowest 0.0 kJ/mol; a = 6.181 Å
   Mn (0.500, 0.000, 0.000): 4 Pt at 2.68 Å, 6 Sb at 3.09 Å
   Sb (0.500, 0.000, 0.500): 4 Pt at 2.68 Å, 6 Mn at 3.09 Å
   Pt (0.750, 0.750, 0.750): 4 Mn at 2.68 Å, 4 Sb at 2.68 Å

2) F-43m, 59.7 Å³ per formula unit, energy above the lowest 117.6 kJ/mol; a = 6.206 Å
   Mn (0.750, 0.250, 0.750): 4 Sb at 2.69 Å, 6 Pt at 3.10 Å
   Sb (0.500, 0.500, 0.500): 4 Mn at 2.69 Å, 4 Pt at 2.69 Å
   Pt (0.750, 0.250, 0.250): 4 Sb at 2.69 Å, 6 Mn at 3.10 Å

3) F-43m, 56.6 Å³ per formula unit, energy above the lowest 123.0 kJ/mol; a = 6.094 Å
   Mn (0.250, 0.250, 0.750): 4 Pt at 2.64 Å, 4 Sb at 2.64 Å
   Sb (0.500, 0.000, 0.000): 4 Mn at 2.64 Å, 6 Pt at 3.05 Å
   Pt (0.000, 0.000, 0.000): 4 Mn at 2.64 Å, 6 Sb at 3.05 Å

Crystal structure (±0.05 eV per atom)

LiPt2Sb
Space group P4/mmm (No. 123), 4 atoms in the conventional cell
Cell: a = 4.020 Å, c = 3.808 Å
Li ×1 at 0.0000 0.0000 0.0000; neighbours 8 Pt at 2.77 Å, 4 Sb at 2.84 Å
Sb ×1 at 0.5000 0.5000 0.0000; neighbours 8 Pt at 2.77 Å, 4 Li at 2.84 Å
Pt ×2 at 0.5000 0.0000 0.5000; neighbours 4 Sb at 2.77 Å, 4 Li at 2.77 Å, 4 Pt at 2.84 Å
Volume 61.5 Å³ per formula unit, formation energy -1.96 eV per formula unit
Same arrangement of atoms: NaAgTl2, FeNi2Ge, CrCoPt2

Mn2NiPtSb2 polymorphs (±4 kJ/mol)

a) R3m, 110.5 Å³ per formula unit, relative energy 0.0 kJ/mol
   Mn: 3 Ni at 2.59 Å, 1 Pt at 2.69 Å, 6 Sb at 2.94–3.01 Å
   Mn: 1 Ni at 2.54 Å, 3 Pt at 2.64 Å, 6 Sb at 3.02–3.13 Å
   Ni: 4 Sb at 2.53–2.59 Å, 4 Mn at 2.54–2.59 Å
   Sb: 1 Ni at 2.53 Å, 3 Pt at 2.65 Å, 6 Mn at 3.01–3.13 Å
   Sb: 3 Ni at 2.59 Å, 1 Pt at 2.70 Å, 6 Mn at 2.94–3.02 Å
   Pt: 4 Mn at 2.64–2.69 Å, 4 Sb at 2.65–2.70 Å
b) R3m, 110.8 Å³ per formula unit, relative energy 100.9 kJ/mol
   Mn: 1 Ni at 2.51 Å, 3 Pt at 2.56 Å, 3 Mn at 2.80 Å, 6 Sb at 3.02–3.46 Å
   Mn: 4 Sb at 2.77–2.88 Å, 3 Mn at 2.80 Å, 3 Ni at 2.83 Å, 3 Pt at 3.04 Å
   Ni: 4 Mn at 2.51–2.83 Å, 4 Sb at 2.52–2.54 Å
   Sb: 3 Ni at 2.52 Å, 6 Mn at 2.77–3.46 Å, 1 Pt at 2.84 Å
   Sb: 1 Ni at 2.54 Å, 3 Pt at 2.79 Å, 4 Mn at 2.88–3.02 Å
   Pt: 6 Mn at 2.56–3.04 Å, 4 Sb at 2.79–2.84 Å

Crystal structure (±3 kJ/mol per atom)

### PtSbSe
Space group P2_13 (No. 198), 12 atoms in the conventional cell
Cell: a = 6.312 Å
Sb ×4 at 0.3747 0.8747 0.6253; neighbours 3 Pt at 2.63 Å, 1 Se at 2.67 Å
Pt ×4 at 0.0027 0.5027 0.9973; neighbours 3 Se at 2.61 Å, 3 Sb at 2.63 Å
Se ×4 at 0.6188 0.1188 0.3812; neighbours 3 Pt at 2.61 Å, 1 Sb at 2.67 Å
Volume 62.9 Å³ per formula unit, formation energy -128 kJ/mol
Same arrangement of atoms: PtGeTe, RhSbS, RhBiTe, IrSbS